# Relaxed crystal structures (calculated, ±5 kJ/mol per atom)

### Ca3PbSe4
Space group Pmmm (No. 47), 8 atoms in the conventional cell
Cell: a = 4.209 Å, b = 5.958 Å, c = 8.450 Å
Ca ×2 at 0.0000 0.0000 0.2518; neighbours 6 Se at 2.97–2.99 Å
Ca ×1 at 0.5000 0.5000 0.5000; neighbours 6 Se at 2.93–2.98 Å
Pb ×1 at 0.5000 0.5000 0.0000; neighbours 6 Se at 2.98–3.04 Å
Se ×1 at 0.5000 0.0000 0.5000; neighbours 6 Ca at 2.97 Å
Se ×2 at 0.0000 0.5000 0.7409; neighbours 4 Ca at 2.93–2.98 Å, 2 Pb at 3.04 Å
Se ×1 at 0.5000 0.0000 0.0000; neighbours 2 Pb at 2.98 Å, 4 Ca at 2.99 Å
Volume 211.9 Å³ per formula unit, formation energy -1419 kJ/mol

### CaH12Cl2O6
Space group P321 (No. 150), 21 atoms in the conventional cell
Cell: a = 7.828 Å, c = 3.879 Å
Ca ×1 at 0.0000 0.0000 0.0000; neighbours 9 O at 2.43–2.55 Å
H ×6 at 0.1128 0.7682 0.5241; neighbours 1 O at 0.97 Å
H ×6 at 0.0994 0.4351 0.0993; neighbours 1 O at 0.97 Å
Cl ×2 at 0.6667 0.3333 0.5756
O ×3 at 0.2124 0.2124 0.5000; neighbours 2 H at 0.97 Å, 2 Ca at 2.55 Å
O ×3 at 0.6890 0.6890 0.0000; neighbours 2 H at 0.97 Å, 1 Ca at 2.43 Å
Volume 205.9 Å³ per formula unit, formation energy -2782 kJ/mol

### La5CrPb3
Space group P6_3/mcm (No. 193), 18 atoms in the conventional cell
Cell: a = 9.758 Å, c = 6.760 Å
La ×6 at 0.7247 0.0000 0.2500; neighbours 2 Cr at 3.17 Å, 5 Pb at 3.28–3.52 Å, 10 La at 3.95–4.65 Å
La ×4 at 0.3333 0.6667 0.5000; neighbours 8 La at 3.38–3.95 Å, 6 Pb at 3.50 Å
Cr ×2 at 0.0000 0.0000 0.5000; neighbours 6 La at 3.17 Å, 2 Cr at 3.38 Å
Pb ×6 at 0.3753 0.0000 0.2500; neighbours 9 La at 3.28–3.52 Å
Volume 278.7 Å³ per formula unit, formation energy -417 kJ/mol